# Crystal structure (calculated, ±3 kJ/mol per atom)

### SrPrGa3O7
Space group Cmm2 (No. 35), 48 atoms in the conventional cell
Cell: a = 11.277 Å, b = 11.322 Å, c = 5.273 Å
Sr ×4 at 0.0000 0.1619 0.5081
Pr ×4 at 0.1624 0.5000 0.4911
Ga ×4 at 0.0000 0.3578 0.9649
Ga ×4 at 0.3542 0.5000 0.0354
Ga ×4 at 0.2500 0.2500 0.0013
O ×2 at 0.0000 0.0000 0.1796
O ×2 at 0.0000 0.5000 0.7945
O ×8 at 0.1267 0.2921 0.7961
O ×8 at 0.2823 0.6237 0.2092
O ×4 at 0.0000 0.3712 0.3060
O ×4 at 0.3482 0.5000 0.6954
Volume 168.3 Å³ per formula unit, formation energy -3253 kJ/mol

---

# Crystal structures (±0.9 kcal/mol per atom)

PuGaO3
Space group Pm-3m (No. 221), 5 atoms in the conventional cell
Cell: a = 3.829 Å
Pu ×1 at 0.0000 0.0000 0.0000
Ga ×1 at 0.5000 0.5000 0.5000
O ×3 at 0.5000 0.5000 0.0000
Volume 56.1 Å³ per formula unit, formation energy -325 kcal/mol
Same arrangement of atoms: LiPmO3, BaCoO3, SrCoO3, NiAcO3

RbGaO2
Space group Fd-3m (No. 227), 32 atoms in the conventional cell, origin choice 2
Cell: a = 8.307 Å
Rb ×8 at 0.3750 0.8750 0.8750
Ga ×8 at 0.1250 0.6250 0.6250
O ×16 at 0.5000 0.0000 0.5000
Volume 71.7 Å³ per formula unit, formation energy -188 kcal/mol
Same arrangement of atoms: CsNiO2, RbCoO2, RbAlO2, CsFeO2